Lowest-energy products of mixtures of solids, 0 K (calculated, machine-learned potential)

Fe2O3 + BaO → BaFe2O4   -82 ± 11 kJ/mol
SrSe + 2 ThSe2 → SrTh2Se5   -13 ± 20 kJ/mol

Crystal structures (±3 kJ/mol per atom)

Tb3Fe5O12
Space group Ia-3d (No. 230), 160 atoms in the conventional cell
Cell: a = 12.383 Å
Tb ×24 at 0.7500 0.6250 0.5000
Fe ×16 at 0.0000 0.5000 0.5000
Fe ×24 at 0.7500 0.8750 0.5000
O ×96 at 0.9430 0.6505 0.5271
Volume 237.3 Å³ per formula unit, formation energy -4952 kJ/mol

---

Tb2FeVO6
Space group P-1 (No. 2), 20 atoms in the conventional cell
Cell: a = 5.291 Å, b = 5.613 Å, c = 7.577 Å, α = 90.03 °, β = 90.04 °, γ = 90.60 °
Tb ×2 at 0.4834 0.5677 0.2496
Tb ×2 at 0.0206 0.0698 0.2502
V ×1 at 0.5000 0.0000 0.5000
V ×1 at 0.0000 0.5000 0.0000
Fe ×1 at 0.5000 0.0000 0.0000
Fe ×1 at 0.0000 0.5000 0.5000
O ×2 at 0.6093 0.9625 0.2521
O ×2 at 0.8914 0.4617 0.2480
O ×2 at 0.1894 0.8015 0.0564
O ×2 at 0.3071 0.3056 0.4439
O ×2 at 0.8055 0.1937 0.5551
O ×2 at 0.6908 0.6974 0.9444
Volume 112.5 Å³ per formula unit, formation energy -2951 kJ/mol

---

FeTe3O8
Space group C2/c (No. 15), 96 atoms in the conventional cell
Cell: a = 15.025 Å, b = 10.791 Å, c = 10.776 Å, β = 134.11 °
Fe ×4 at 0.0000 0.5000 0.0000
Fe ×4 at 0.5000 0.5000 0.0000
Te ×8 at 0.7530 0.9916 0.0373
Te ×4 at 0.0000 0.7094 0.7500
Te ×4 at 0.0000 0.7805 0.2500
Te ×8 at 0.2150 0.7485 0.2026
O ×8 at 0.1088 0.8676 0.0328
O ×8 at 0.1025 0.6259 0.1580
O ×8 at 0.8669 0.0614 0.2565
O ×8 at 0.6242 0.9319 0.0220
O ×8 at 0.0639 0.5982 0.6896
O ×8 at 0.9321 0.8884 0.0659
O ×8 at 0.1726 0.6654 0.9877
O ×8 at 0.1754 0.8178 0.3385
Volume 156.8 Å³ per formula unit, formation energy -1316 kJ/mol

Crystal structures (±0.03 eV/atom)

### Li2FeTiP3O12
Space group Pna2_1 (No. 33), 76 atoms in the conventional cell
Cell: a = 8.609 Å, b = 8.527 Å, c = 11.904 Å
Li ×4; neighbours 4 O at 1.90–1.99 Å
Li ×4; neighbours 4 O at 1.89–2.00 Å
Ti ×4; neighbours 6 O at 1.85–2.03 Å
Fe ×4; neighbours 6 O at 1.91–2.05 Å
P ×4; neighbours 4 O at 1.50–1.55 Å
P ×4; neighbours 4 O at 1.51–1.56 Å
P ×4; neighbours 4 O at 1.50–1.55 Å
O ×4; neighbours 1 P at 1.52 Å, 1 Li at 1.90 Å, 1 Fe at 2.04 Å
O ×4; neighbours 1 P at 1.54 Å, 1 Li at 1.89 Å, 1 Ti at 2.03 Å
O ×4; neighbours 1 P at 1.52 Å, 1 Li at 1.92 Å, 1 Fe at 2.01 Å
O ×4; neighbours 1 P at 1.55 Å, 1 Ti at 1.96 Å, 1 Li at 2.00 Å
O ×4; neighbours 1 P at 1.56 Å, 1 Ti at 1.85 Å
O ×4; neighbours 1 P at 1.50 Å, 1 Fe at 1.91 Å
O ×4; neighbours 1 P at 1.55 Å, 1 Ti at 1.94 Å, 1 Li at 1.99 Å
O ×4; neighbours 1 P at 1.52 Å, 1 Li at 1.92 Å, 1 Fe at 1.99 Å
O ×4; neighbours 1 P at 1.54 Å, 1 Li at 1.94 Å, 1 Ti at 2.02 Å
O ×4; neighbours 1 P at 1.51 Å, 1 Li at 1.92 Å, 1 Fe at 2.05 Å
O ×4; neighbours 1 P at 1.50 Å, 1 Fe at 1.92 Å
O ×4; neighbours 1 P at 1.54 Å, 1 Ti at 1.87 Å
Volume 218.5 Å³ per formula unit, formation energy -2.621 eV/atom

### MgCo5FeO12
Space group Cm (No. 8), 38 atoms in the conventional cell
Cell: a = 4.832 Å, b = 8.369 Å, c = 9.328 Å, β = 99.85 °
Mg ×2; neighbours 6 O at 2.10 Å
Fe ×2; neighbours 6 O at 1.81–1.95 Å
Co ×4; neighbours 6 O at 1.85–1.91 Å
Co ×4; neighbours 6 O at 1.87–1.94 Å
Co ×2; neighbours 6 O at 1.84–1.91 Å
O ×4; neighbours 2 Co at 1.89–1.94 Å, 1 Fe at 1.91 Å, 1 Mg at 2.10 Å
O ×4; neighbours 1 Fe at 1.81 Å, 2 Co at 1.87 Å
O ×4; neighbours 3 Co at 1.91 Å, 1 Mg at 2.11 Å
O ×4; neighbours 3 Co at 1.84 Å
O ×2; neighbours 3 Co at 1.84 Å
O ×2; neighbours 2 Co at 1.89 Å, 1 Fe at 1.95 Å, 1 Mg at 2.10 Å
O ×2; neighbours 1 Fe at 1.85 Å, 2 Co at 1.87 Å
O ×2; neighbours 3 Co at 1.90 Å, 1 Mg at 2.11 Å
Volume 185.8 Å³ per formula unit, formation energy -1.298 eV/atom

Average voltages against Li, lowest structures at 0 K (±0.13 V)

FeV3O8: step FeV3O8 to Li2FeV3O8; Li per unit of it 0 to 2; voltage against Li metal 2.99 V. FeV3O8: step Li2FeV3O8 to Li4FeV3O8; Li per unit of it 2 to 4; voltage against Li metal 2.42 V. FeW2O8: step LiFeW2O8 to Li2FeW2O8; Li per unit of it 1 to 2; voltage against Li metal 2.88 V. Fe2Mo3O12: step Fe2Mo3O12 to Li2Fe2Mo3O12; Li per unit of it 0 to 2; voltage against Li metal 3.26 V.

Reaction energies between solids at 0 K

Fe2O3 + TeO2 = Fe2TeO5   -1 ± 20 kJ/mol
HfF4 + ErF3 = ErHfF7   5 ± 6 kJ/mol
Cr2Se3 + La2Se3 = 2 LaCrSe3   -34 ± 30 kJ/mol
TiO2 + Er2O3 = Er2TiO5   -56 ± 13 kJ/mol
3 K2Te + MnTe = K6MnTe4   -79 ± 30 kJ/mol
6 SrO + Nb2O5 = Sr6Nb2O11   -363 ± 30 kJ/mol

Bond lengths by coordination number

| bond | neighbours | average length, median (Å) | average length, middle 80% (Å) | crystals | example |
| --- | --- | --- | --- | --- | --- |
| Fe(V)–O | 4 | 1.72 | 1.68–1.73 | 10 | K7Fe5O16 |
| Fe(V)–O | 6 | 1.87 | 1.83–1.99 | 37 | SrCaFe4O12 |